# Crystal structures (calculated, machine-learned potential, ±5 kJ/mol per atom)

CoAl2O4
Space group P3m1 (No. 156), 84 atoms in the conventional cell
Cell: a = 5.704 Å, c = 28.041 Å
Al ×1 at 0.3333 0.6667 0.9563
Al ×3 at 0.8368 0.1632 0.8961
Al ×1 at 0.6667 0.3333 0.7906
Al ×3 at 0.1686 0.8314 0.7283
Al ×3 at 0.5002 0.4998 0.5619
Al ×1 at 0.3333 0.6667 0.6446
Al ×3 at 0.8334 0.1666 0.3955
Al ×1 at 0.6667 0.3333 0.4787
Al ×3 at 0.1666 0.8334 0.2292
Al ×1 at 0.0000 0.0000 0.3123
Al ×3 at 0.5020 0.4980 0.0638
Al ×1 at 0.3333 0.6667 0.1463
Co ×1 at 0.0000 0.0000 0.0024
Co ×1 at 0.6667 0.3333 0.9813
Co ×1 at 0.3333 0.6667 0.8342
Co ×1 at 0.0000 0.0000 0.8125
Co ×1 at 0.0000 0.0000 0.4994
Co ×1 at 0.6667 0.3333 0.6659
Co ×1 at 0.0000 0.0000 0.6253
Co ×1 at 0.3333 0.6667 0.4580
Co ×1 at 0.3333 0.6667 0.3331
Co ×1 at 0.6667 0.3333 0.2916
Co ×1 at 0.0000 0.0000 0.1237
Co ×1 at 0.6667 0.3333 0.1680
O ×3 at 0.5054 0.0109 0.9329
O ×1 at 0.6667 0.3333 0.8567
O ×3 at 0.1530 0.8470 0.8599
O ×3 at 0.8346 0.6692 0.7656
O ×1 at 0.0000 0.0000 0.6965
O ×1 at 0.0000 0.0000 0.9321
O ×3 at 0.1854 0.3707 0.6013
O ×3 at 0.4797 0.5203 0.6886
O ×1 at 0.3333 0.6667 0.5279
O ×1 at 0.3333 0.6667 0.7634
O ×3 at 0.8141 0.1859 0.5229
O ×3 at 0.5193 0.0386 0.4349
O ×1 at 0.6667 0.3333 0.5965
O ×1 at 0.6667 0.3333 0.3613
O ×3 at 0.1475 0.8525 0.3566
O ×3 at 0.8527 0.7055 0.2685
O ×1 at 0.0000 0.0000 0.4301
O ×1 at 0.0000 0.0000 0.1944
O ×3 at 0.1885 0.3771 0.1021
O ×3 at 0.4805 0.5195 0.1905
O ×1 at 0.3333 0.6667 0.2639
O ×1 at 0.3333 0.6667 0.0216
O ×3 at 0.8209 0.1791 0.0287
O ×1 at 0.6667 0.3333 0.0993
Volume 65.8 Å³ per formula unit, formation energy -1943 kJ/mol

Li12Cr3VC4P4O28
Space group Pm (No. 6), 52 atoms in the conventional cell
Cell: a = 8.560 Å, b = 6.372 Å, c = 9.769 Å, β = 95.81 °
Li ×1 at 0.8957 0.0000 0.4109
Li ×1 at 0.8889 0.0000 0.8977
Li ×2 at 0.7340 0.2269 0.1434
Li ×2 at 0.7284 0.2318 0.6395
Li ×2 at 0.2704 0.7278 0.3600
Li ×2 at 0.2672 0.7246 0.8599
Li ×1 at 0.1110 0.5000 0.0971
Li ×1 at 0.1127 0.5000 0.5964
V ×1 at 0.3294 0.0000 0.6014
Cr ×1 at 0.6679 0.5000 0.4028
Cr ×1 at 0.6672 0.5000 0.9003
Cr ×1 at 0.3310 0.0000 0.0983
P ×1 at 0.5942 0.0000 0.3691
P ×1 at 0.5892 0.0000 0.8651
P ×1 at 0.4069 0.5000 0.1305
P ×1 at 0.4058 0.5000 0.6311
C ×1 at 0.9609 0.5000 0.3368
C ×1 at 0.9608 0.5000 0.8363
C ×1 at 0.0377 0.0000 0.1652
C ×1 at 0.0439 0.0000 0.6659
O ×1 at 0.9479 0.5000 0.4648
O ×1 at 0.9047 0.0000 0.2153
O ×1 at 0.9471 0.5000 0.9641
O ×1 at 0.8316 0.5000 0.2534
O ×1 at 0.9029 0.0000 0.6996
O ×1 at 0.8324 0.5000 0.7522
O ×2 at 0.6942 0.1874 0.4283
O ×2 at 0.6921 0.1869 0.9194
O ×1 at 0.5720 0.5000 0.0854
O ×1 at 0.5865 0.0000 0.2116
O ×1 at 0.5721 0.5000 0.5877
O ×1 at 0.5702 0.0000 0.7063
O ×1 at 0.4164 0.5000 0.2879
O ×1 at 0.4286 0.0000 0.4123
O ×1 at 0.4150 0.5000 0.7888
O ×1 at 0.4275 0.0000 0.9155
O ×2 at 0.3066 0.3127 0.0722
O ×2 at 0.3058 0.6853 0.5721
O ×1 at 0.1683 0.0000 0.2466
O ×1 at 0.0954 0.5000 0.2896
O ×1 at 0.1641 0.0000 0.7576
O ×1 at 0.0472 0.0000 0.0368
O ×1 at 0.0959 0.5000 0.7898
O ×1 at 0.0735 0.0000 0.5399
Volume 530.1 Å³ per formula unit, formation energy -11456 kJ/mol

Li6CoSi2O8
Space group P-1 (No. 2), 17 atoms in the conventional cell
Cell: a = 5.008 Å, b = 5.431 Å, c = 6.117 Å, α = 88.63 °, β = 79.22 °, γ = 84.43 °
Li ×2 at 0.8396 0.5905 0.1896
Li ×2 at 0.3825 0.7445 0.9672
Li ×2 at 0.2244 0.6334 0.3892
Co ×1 at 0.5000 0.0000 0.5000
Si ×2 at 0.8760 0.7992 0.7211
O ×2 at 0.2062 0.7817 0.7048
O ×2 at 0.3044 0.9377 0.2266
O ×2 at 0.8098 0.7126 0.4814
O ×2 at 0.7652 0.5839 0.8968
Volume 162.7 Å³ per formula unit, formation energy -4116 kJ/mol

MgZn2
Space group C2/m (No. 12), 12 atoms in the conventional cell
Cell: a = 10.556 Å, b = 2.958 Å, c = 6.634 Å, β = 105.65 °
Mg ×4 at 0.9785 0.5000 0.2115
Zn ×4 at 0.6981 0.5000 0.1378
Zn ×4 at 0.8506 0.0000 0.4656
Volume 49.9 Å³ per formula unit, formation energy -6 kJ/mol


# Crystal structure

### GdPdZn
Space group P-62m (No. 189), 9 atoms in the conventional cell
Cell: a = 7.243 Å, c = 3.900 Å
Gd ×3 at 0.4083 0.4083 0.0000; neighbours 5 Pd at 2.94–2.96 Å, 6 Zn at 3.17–3.23 Å, 6 Gd at 3.80–3.90 Å
Zn ×3 at 0.7534 0.7534 0.5000; neighbours 4 Pd at 2.64–2.78 Å, 6 Gd at 3.17–3.23 Å
Pd ×2 at 0.6667 0.3333 0.5000; neighbours 3 Zn at 2.78 Å, 6 Gd at 2.94 Å
Pd ×1 at 0.0000 0.0000 0.0000; neighbours 6 Zn at 2.64 Å, 3 Gd at 2.96 Å
Volume 59.1 Å³ per formula unit, formation energy -216 kJ/mol
Same arrangement of atoms: HfPtAl, LuPdAl, NdPdZn, CePdHg